NdIr2Si2 polymorphs (computed, machine-learned potential, ±3 kJ/mol)

1) P4/nmm, 84.2 Å³ per formula unit, energy above the lowest 17.5 kJ/mol; a = 4.143 Å, c = 9.806 Å; origin choice 2
   Nd (0.750, 0.750, 0.256): 9 Ir at 3.15–3.63 Å, 9 Si at 3.16–3.78 Å, 4 Nd at 4.14 Å
   Si (0.750, 0.250, 0.500): 4 Ir at 2.41 Å, 4 Nd at 3.16 Å
   Si (0.750, 0.750, 0.870): 5 Ir at 2.39–2.43 Å, 5 Nd at 3.18–3.78 Å
   Ir (0.750, 0.250, 0.000): 4 Si at 2.43 Å, 4 Ir at 2.93 Å, 4 Nd at 3.25 Å
   Ir (0.750, 0.750, 0.627): 5 Si at 2.39–2.41 Å, 5 Nd at 3.15–3.63 Å
2) I4/mmm, 83.5 Å³ per formula unit, energy above the lowest 0.0 kJ/mol; a = 4.072 Å, c = 10.072 Å
   Nd (0.500, 0.500, 0.500): 10 Si at 3.14–3.79 Å, 8 Ir at 3.24 Å, 4 Nd at 4.07 Å
   Si (0.500, 0.500, 0.876): 4 Ir at 2.40 Å, 1 Si at 2.50 Å, 5 Nd at 3.14–3.79 Å
   Ir (0.500, 0.000, 0.750): 4 Si at 2.40 Å, 4 Ir at 2.88 Å, 4 Nd at 3.24 Å
3) I4/mmm, 86.5 Å³ per formula unit, energy above the lowest 104.7 kJ/mol; a = 4.178 Å, c = 9.913 Å
   Nd (0.500, 0.500, 0.500): 10 Ir at 3.23–3.66 Å, 8 Si at 3.24 Å, 4 Nd at 4.18 Å
   Si (0.500, 0.000, 0.250): 4 Ir at 2.40 Å, 4 Nd at 3.24 Å
   Ir (0.500, 0.500, 0.131): 4 Si at 2.40 Å, 1 Ir at 2.60 Å, 5 Nd at 3.23–3.66 Å

---

NdIr3 polymorphs (±0.6 kcal/mol)

a) R-3m, 71.0 Å³ per formula unit, energy above the lowest 0.0 kcal/mol
   Nd: 12 Ir at 3.06–3.31 Å, 4 Nd at 3.37–3.66 Å
   Nd: 18 Ir at 3.07–3.41 Å, 2 Nd at 3.66 Å
   Ir: 7 Ir at 2.62–2.70 Å, 5 Nd at 3.06–3.41 Å
   Ir: 9 Ir at 2.62–3.07 Å, 3 Nd at 3.07 Å
   Ir: 6 Ir at 2.70 Å, 6 Nd at 3.14 Å
b) Pm-3m, 66.8 Å³ per formula unit, energy above the lowest 27.3 kcal/mol
   Nd: 12 Ir at 2.87 Å, 6 Nd at 4.06 Å
   Ir: 4 Nd at 2.87 Å, 8 Ir at 2.87 Å

---

NdMnO3 polymorphs (±3 kJ/mol)

1) Pnma, 59.0 Å³ per formula unit, energy above the lowest 0.0 kJ/mol; a = 5.839 Å, b = 7.511 Å, c = 5.383 Å
   Nd (0.427, 0.750, 0.515): 9 O at 2.34–3.16 Å
   Mn (0.500, 0.500, 0.000): 6 O at 1.92–2.21 Å
   O (0.026, 0.750, 0.407): 2 Mn at 1.95 Å, 3 Nd at 2.34–3.16 Å
   O (0.180, 0.546, 0.791): 2 Mn at 1.92–2.21 Å, 3 Nd at 2.37–2.61 Å
2) P2_1/c, 58.5 Å³ per formula unit, energy above the lowest 4.7 kJ/mol; a = 7.560 Å, b = 5.451 Å, c = 5.677 Å, β = 90.7 °
   Nd (0.750, 0.488, 0.441): 9 O at 2.35–3.19 Å
   Mn (0.500, 0.000, 0.500): 6 O at 1.91–2.16 Å
   Mn (0.000, 0.500, 0.000): 6 O at 1.93–2.15 Å
   O (0.250, 0.091, 0.471): 2 Mn at 1.96 Å, 3 Nd at 2.35–3.19 Å
   O (0.049, 0.686, 0.283): 2 Mn at 1.93–2.15 Å, 3 Nd at 2.37–2.67 Å
   O (0.545, 0.212, 0.184): 2 Mn at 1.91–2.16 Å, 3 Nd at 2.35–2.63 Å

---

NdN polymorphs (±7 meV/atom)

a) Pm-3m, 28.6 Å³ per formula unit, relative energy 676 meV/atom
   Nd: 8 N at 2.65 Å
   N: 8 Nd at 2.65 Å
b) Fm-3m, 33.1 Å³ per formula unit, relative energy 0 meV/atom
   Nd: 6 N at 2.55 Å
   N: 6 Nd at 2.55 Å